# Relaxed crystal structures (computed, machine-learned potential, ±0.05 eV/atom)

Nb2RePd
Space group Pm (No. 6), 4 atoms in the conventional cell
Cell: a = 2.735 Å, b = 4.659 Å, c = 5.098 Å, β = 96.41 °
Nb ×1 at 0.7282 0.5000 0.9713
Nb ×1 at 0.4981 0.0000 0.2844
Re ×1 at 0.1669 0.5000 0.4649
Pd ×1 at 0.1068 0.0000 0.7794
Volume 64.5 Å³ per formula unit, formation energy -0.111 eV/atom

Nb6RhPd
Space group Pm-3 (No. 200), 8 atoms in the conventional cell
Cell: a = 5.135 Å
Nb ×6 at 0.5000 0.0000 0.2515
Pd ×1 at 0.0000 0.0000 0.0000
Rh ×1 at 0.5000 0.5000 0.5000
Volume 135.4 Å³ per formula unit, formation energy -0.234 eV/atom